Crystal structure (calculated, ±3 kJ/mol per atom)

### CoSnP2O8
Space group P2_1/m (No. 11), 24 atoms in the conventional cell
Cell: a = 4.850 Å, b = 5.830 Å, c = 9.809 Å, β = 90.45 °
Co ×2 at 0.5766 0.7500 0.7240; neighbours 6 O at 1.98–2.27 Å
Sn ×2 at 0.0671 0.2500 0.7763; neighbours 6 O at 1.98–2.11 Å
P ×2 at 0.1156 0.7500 0.9117; neighbours 4 O at 1.49–1.57 Å
P ×2 at 0.6331 0.2500 0.5878; neighbours 4 O at 1.49–1.57 Å
O ×2 at 0.8121 0.2500 0.9359; neighbours 1 P at 1.53 Å, 1 Sn at 2.00 Å
O ×2 at 0.8108 0.7500 0.8908; neighbours 1 P at 1.49 Å, 1 Co at 1.98 Å
O ×2 at 0.3269 0.2500 0.6218; neighbours 1 P at 1.52 Å, 1 Sn at 1.98 Å
O ×2 at 0.3295 0.7500 0.5625; neighbours 1 P at 1.49 Å, 1 Co at 1.98 Å
O ×4 at 0.2616 0.9579 0.8417; neighbours 1 P at 1.57 Å, 1 Sn at 2.05 Å, 1 Co at 2.27 Å
O ×4 at 0.7859 0.4522 0.6630; neighbours 1 P at 1.57 Å, 1 Co at 2.10 Å, 1 Sn at 2.11 Å
Volume 138.7 Å³ per formula unit, formation energy -2542 kJ/mol